Crystal structures (computed, ±0.03 eV/atom)

Cs3MnBr5
Space group I4/mcm (No. 140), 36 atoms in the conventional cell
Cell: a = 9.420 Å, c = 15.427 Å
Cs ×4; neighbours 10 Br at 3.86–3.89 Å
Cs ×8; neighbours 8 Br at 3.51–3.73 Å
Mn ×4; neighbours 4 Br at 2.49 Å
Br ×16; neighbours 1 Mn at 2.49 Å, 5 Cs at 3.51–3.89 Å
Br ×4; neighbours 6 Cs at 3.56–3.86 Å
Volume 342.2 Å³ per formula unit, formation energy −1.855 eV/atom

---

CsMnBr3
Space group P6_3/mmc (No. 194), 10 atoms in the conventional cell
Cell: a = 7.541 Å, c = 6.442 Å
Cs ×2; neighbours 12 Br at 3.77–3.91 Å
Mn ×2; neighbours 6 Br at 2.68 Å
Br ×6; neighbours 2 Mn at 2.68 Å, 4 Cs at 3.77–3.91 Å
Volume 158.6 Å³ per formula unit, formation energy −1.686 eV/atom

---

CsMnBr3O2
Space group Pcca (No. 54), 28 atoms in the conventional cell
Cell: a = 9.218 Å, b = 7.098 Å, c = 12.194 Å
Cs ×4; neighbours 4 O at 3.45–3.51 Å, 8 Br at 3.55–3.77 Å
Mn ×4; neighbours 2 O at 2.01 Å, 4 Br at 2.41–2.73 Å
Br ×8; neighbours 1 Mn at 2.41 Å, 3 Cs at 3.65–3.77 Å
Br ×4; neighbours 2 Mn at 2.73 Å, 2 Cs at 3.55 Å
O ×8; neighbours 1 O at 1.28 Å, 1 Mn at 2.01 Å, 2 Cs at 3.45–3.51 Å
Volume 199.5 Å³ per formula unit, formation energy −1.070 eV/atom

---

Cs2MoBr6
Space group Fm-3m (No. 225), 36 atoms in the conventional cell
Cell: a = 10.574 Å
Cs ×8; neighbours 12 Br at 3.74 Å
Mo ×4; neighbours 6 Br at 2.54 Å
Br ×24; neighbours 1 Mo at 2.54 Å, 4 Cs at 3.74 Å
Volume 295.5 Å³ per formula unit, formation energy −1.334 eV/atom

---

Cs2NaMoBr6
Space group Fm-3m (No. 225), 40 atoms in the conventional cell
Cell: a = 10.864 Å
Cs ×8; neighbours 12 Br at 3.84 Å
Na ×4; neighbours 6 Br at 2.85 Å
Mo ×4; neighbours 6 Br at 2.58 Å
Br ×24; neighbours 1 Mo at 2.58 Å, 1 Na at 2.85 Å, 4 Cs at 3.84 Å
Volume 320.5 Å³ per formula unit, formation energy −1.507 eV/atom

---

CsPr9NbN6Br15
Space group P6_3/m (No. 176), 64 atoms in the conventional cell
Cell: a = 11.921 Å, c = 13.802 Å
Cs ×2; neighbours 9 Br at 3.54–3.62 Å
Pr ×6; neighbours 2 N at 2.24 Å, 6 Br at 3.08–3.82 Å
Pr ×12; neighbours 2 N at 2.31 Å, 6 Br at 2.98–3.38 Å
Nb ×2; neighbours 6 N at 2.12 Å
Br ×12; neighbours 4 Pr at 3.08–3.38 Å
Br ×6; neighbours 4 Pr at 2.98–3.82 Å, 1 Cs at 3.54 Å
Br ×12; neighbours 3 Pr at 3.08–3.20 Å, 1 Cs at 3.62 Å
N ×12; neighbours 1 Nb at 2.12 Å, 3 Pr at 2.24–2.32 Å
Volume 849.3 Å³ per formula unit, formation energy −2.050 eV/atom

---

Cs2NaScBr6
Space group Fm-3m (No. 225), 40 atoms in the conventional cell
Cell: a = 10.952 Å
Cs ×8; neighbours 12 Br at 3.87 Å
Na ×4; neighbours 6 Br at 2.85 Å
Sc ×4; neighbours 6 Br at 2.63 Å
Br ×24; neighbours 1 Sc at 2.63 Å, 1 Na at 2.85 Å, 4 Cs at 3.87 Å
Volume 328.5 Å³ per formula unit, formation energy −2.055 eV/atom

---

Cs2NaTlBr6
Space group Fm-3m (No. 225), 40 atoms in the conventional cell
Cell: a = 11.077 Å
Cs ×8; neighbours 12 Br at 3.92 Å
Na ×4; neighbours 6 Br at 2.84 Å
Tl ×4; neighbours 6 Br at 2.70 Å
Br ×24; neighbours 1 Tl at 2.70 Å, 1 Na at 2.84 Å, 4 Cs at 3.92 Å
Volume 339.7 Å³ per formula unit, formation energy −1.451 eV/atom